Relaxed crystal structures (calculated, from a machine-learned potential, ±1.2 kcal/mol per atom)

ScNiAl
Space group Amm2 (No. 38), 24 atoms in the conventional cell
Cell: a = 8.202 Å, b = 5.167 Å, c = 8.800 Å
Sc ×4; neighbours 5 Ni at 2.82–3.08 Å, 7 Al at 2.98–3.08 Å, 4 Sc at 3.10–3.36 Å
Sc ×4; neighbours 4 Sc at 2.89–3.12 Å, 5 Al at 2.91–3.05 Å, 7 Ni at 2.92–3.03 Å
Al ×4; neighbours 4 Ni at 2.46–2.57 Å, 2 Al at 2.67 Å, 6 Sc at 2.91–3.05 Å
Al ×4; neighbours 2 Ni at 2.50–2.60 Å, 4 Al at 2.53–2.67 Å, 6 Sc at 3.02–3.08 Å
Ni ×2; neighbours 6 Al at 2.50–2.60 Å, 6 Sc at 3.03–3.08 Å
Ni ×4; neighbours 2 Al at 2.46 Å, 4 Ni at 2.50–2.66 Å, 6 Sc at 2.82–2.94 Å
Ni ×2; neighbours 2 Al at 2.48 Å, 4 Ni at 2.50–2.61 Å, 6 Sc at 2.82–2.96 Å
Volume 46.6 Å³ per formula unit, formation energy -42 kcal/mol

---

ScNiAl2
Space group Cmcm (No. 63), 16 atoms in the conventional cell
Cell: a = 3.992 Å, b = 9.502 Å, c = 6.664 Å
Sc ×4; neighbours 5 Ni at 2.64–3.60 Å, 10 Al at 2.93–3.14 Å, 4 Sc at 3.57–3.99 Å
Al ×8; neighbours 3 Ni at 2.42–2.47 Å, 4 Al at 2.65–2.89 Å, 5 Sc at 2.93–3.14 Å
Ni ×4; neighbours 6 Al at 2.42–2.47 Å, 5 Sc at 2.64–3.60 Å
Volume 63.2 Å³ per formula unit, formation energy -61 kcal/mol

---

Ni2AlSi
Space group P2_1 (No. 4), 8 atoms in the conventional cell
Cell: a = 4.503 Å, b = 4.552 Å, c = 4.530 Å, β = 91.77 °
Al ×2; neighbours 7 Ni at 2.41–2.47 Å, 4 Si at 2.77–2.80 Å, 2 Al at 2.78 Å
Si ×2; neighbours 7 Ni at 2.30–2.48 Å, 4 Al at 2.77–2.80 Å
Ni ×2; neighbours 4 Si at 2.37–2.48 Å, 3 Al at 2.41–2.45 Å, 6 Ni at 2.70–2.87 Å
Ni ×2; neighbours 3 Si at 2.30–2.47 Å, 4 Al at 2.42–2.47 Å, 6 Ni at 2.70–2.87 Å
Volume 46.4 Å³ per formula unit, formation energy -53 kcal/mol